# Mixtures of solids and their lowest-energy products at 0 K (computed, from a machine-learned potential)

CeSe2 + USe3: no products of lower energy found

3 BeBr2 + 2 Nd = 3 Be + 2 NdBr3
Formation energies (kJ/mol): BeBr2 -354.26; Nd 0.00; Be 0.00; NdBr3 -841.68.
ΔE = 3×(0.00) + 2×(-841.68) − 3×(-354.26) − 2×(0.00) ≈ -621 ± 20 kJ/mol

MnSe + TiSe2: no products of lower energy found

PrF3 + Rh: no products of lower energy found

* * *

# MgCeSe3 polymorphs (±0.8 kcal/mol)

A) R-3, 131.8 Å³ per formula unit, energy above the lowest 0.0 kcal/mol; a = 7.034 Å, c = 18.459 Å
   Ce (0.333, 0.667, 0.014): 6 Se at 2.81–2.84 Å
   Mg (0.000, 0.000, 0.152): 6 Se at 2.69–2.80 Å
   Se (0.312, 0.007, 0.247): 2 Mg at 2.69–2.80 Å, 2 Ce at 2.81–2.84 Å
B) C2/m, 136.9 Å³ per formula unit, energy above the lowest 23.3 kcal/mol; a = 8.051 Å, b = 11.203 Å, c = 7.090 Å, β = 121.1 °
   Ce (0.294, 0.500, 0.257): 6 Se at 2.76–3.20 Å
   Mg (0.000, 0.325, 0.500): 6 Se at 2.64–2.91 Å
   Se (0.084, 0.153, 0.309): 2 Mg at 2.64–2.91 Å, 2 Ce at 2.76–3.20 Å
   Se (0.076, 0.500, 0.793): 2 Mg at 2.68 Å, 2 Ce at 2.81 Å

* * *

# Relaxed crystal structure (±3 kJ/mol per atom)

### CeSe2
Space group P1 (No. 1), 72 atoms in the conventional cell
Cell: a = 11.784 Å, b = 12.763 Å, c = 14.334 Å, α = 93.42 °, β = 95.09 °, γ = 98.00 °
Ce: neighbours 6 to 9 Se at 2.74–3.99 Å
Se: neighbours 2 to 5 Ce at 2.74–3.99 Å, 0 to 2 Se at 2.36–2.82 Å
Volume 88.4 Å³ per formula unit, formation energy -492 kJ/mol

* * *

# Mixtures of solids and their lowest-energy products at 0 K

Ce2Se3 + EuSe: no products of lower energy found

SnTe + Li2Te: no products of lower energy found

AgCl + UCl6: no products of lower energy found

CaF2 + Ni: no products of lower energy found

CoF2 + InF3: no products of lower energy found

ReS2 + Dy2S3: no products of lower energy found

4 P2S3 + 6 Pb -> 5 P + 3 PbS + 3 PbPS3
Formation energies (kJ/mol): P2S3 -101.64; Pb 0.00; P 0.00; PbS -95.51; PbPS3 -227.83.
ΔE = 5×(0.00) + 3×(-95.51) + 3×(-227.83) − 4×(-101.64) − 6×(0.00) ≈ -563 ± 90 kJ/mol

Pr2Se3 + 2 K -> K2Se + 2 PrSe
Formation energies (kJ/mol): Pr2Se3 -1067.9; K 0.0; K2Se -370.7; PrSe -416.5.
ΔE = 1×(-370.7) + 2×(-416.5) − 1×(-1067.9) − 2×(0.0) ≈ -136 ± 30 kJ/mol

MnF4 + Zn -> MnF2 + ZnF2
Formation energies (kJ/mol): MnF4 -1109; Zn 0; MnF2 -865; ZnF2 -773.
ΔE = 1×(-865) + 1×(-773) − 1×(-1109) − 1×(0) = -529 ± 11 kJ/mol

GaI3 + TlI -> TlGaI4
Formation energies (kJ/mol): GaI3 -225; TlI -123; TlGaI4 -377.
ΔE = 1×(-377) − 1×(-225) − 1×(-123) = -29 ± 4 kJ/mol